# Relaxed crystal structures (calculated, ±0.03 eV/atom)

### Li6W2O9
Space group Cc (No. 9), 68 atoms in the conventional cell
Cell: a = 9.677 Å, b = 8.526 Å, c = 8.806 Å, β = 116.75 °
Li ×4 at 0.1606 0.1871 0.5945; neighbours 6 O at 1.94–2.41 Å
Li ×4 at 0.1615 0.4969 0.5747; neighbours 6 O at 2.00–2.23 Å
Li ×4 at 0.6868 0.3200 0.6061; neighbours 6 O at 2.03–2.43 Å
Li ×4 at 0.8347 0.8179 0.4340; neighbours 6 O at 1.95–2.48 Å
Li ×4 at 0.8384 0.5049 0.4121; neighbours 6 O at 2.00–2.24 Å
Li ×4 at 0.3164 0.6820 0.4157; neighbours 6 O at 2.02–2.34 Å
W ×4 at 0.0004 0.0118 0.7805; neighbours 6 O at 1.79–2.62 Å
W ×4 at 0.9996 0.3683 0.2458; neighbours 6 O at 1.80–2.17 Å
O ×4 at 0.1677 0.5074 0.8311; neighbours 1 W at 1.80 Å, 4 Li at 2.07–2.23 Å
O ×4 at 0.6584 0.3552 0.3199; neighbours 1 W at 1.81 Å, 4 Li at 2.01–2.43 Å
O ×4 at 0.1471 0.1624 0.3158; neighbours 2 W at 1.98–2.17 Å, 4 Li at 2.05–2.41 Å
O ×4 at 0.9984 0.3317 0.4554; neighbours 1 W at 1.88 Å, 4 Li at 1.94–2.07 Å
O ×4 at 0.9999 0.0057 0.9834; neighbours 2 W at 1.79–2.62 Å, 4 Li at 2.09–2.26 Å
O ×4 at 0.0014 0.3342 0.0368; neighbours 1 W at 1.87 Å, 4 Li at 1.95–2.08 Å
O ×4 at 0.3426 0.6436 0.6594; neighbours 1 W at 1.81 Å, 4 Li at 2.00–2.48 Å
O ×4 at 0.8331 0.5055 0.6636; neighbours 1 W at 1.80 Å, 4 Li at 2.03–2.24 Å
O ×4 at 0.8529 0.1634 0.1713; neighbours 2 W at 1.99–2.16 Å, 4 Li at 2.02–2.34 Å
Volume 162.2 Å³ per formula unit, formation energy -2.367 eV/atom

### K5LiGe2O7
Space group P2_1/c (No. 14), 60 atoms in the conventional cell
Cell: a = 6.196 Å, b = 15.758 Å, c = 10.512 Å, β = 109.57 °
K ×4 at 0.2506 0.5681 0.4176; neighbours 6 O at 2.71–2.94 Å
K ×4 at 0.2585 0.9434 0.5794; neighbours 7 O at 2.79–3.16 Å
K ×4 at 0.2993 0.1649 0.0875; neighbours 5 O at 2.64–2.81 Å
K ×4 at 0.7819 0.6544 0.1118; neighbours 5 O at 2.63–2.96 Å
K ×4 at 0.7703 0.6305 0.7659; neighbours 6 O at 2.61–3.04 Å
Li ×4 at 0.2974 0.7203 0.8967; neighbours 4 O at 1.90–2.06 Å
Ge ×4 at 0.2641 0.9460 0.2551; neighbours 4 O at 1.74–1.84 Å
Ge ×4 at 0.7700 0.2346 0.8872; neighbours 4 O at 1.73–1.82 Å
O ×4 at 0.0618 0.0009 0.3053; neighbours 1 Ge at 1.74 Å, 5 K at 2.64–2.87 Å
O ×4 at 0.4507 0.8883 0.3893; neighbours 1 Ge at 1.75 Å, 1 Li at 1.97 Å, 4 K at 2.63–3.16 Å
O ×4 at 0.7342 0.2979 0.7469; neighbours 1 Ge at 1.73 Å, 1 Li at 1.90 Å, 4 K at 2.72–2.96 Å
O ×4 at 0.9664 0.2815 0.0304; neighbours 1 Ge at 1.75 Å, 1 Li at 2.02 Å, 4 K at 2.61–2.95 Å
O ×4 at 0.5227 0.2825 0.4278; neighbours 1 Ge at 1.74 Å, 1 Li at 2.06 Å, 4 K at 2.62–2.94 Å
O ×4 at 0.8990 0.3664 0.3679; neighbours 2 Ge at 1.82–1.84 Å, 3 K at 2.81–2.90 Å
O ×4 at 0.4108 0.4917 0.6743; neighbours 1 Ge at 1.74 Å, 5 K at 2.64–3.04 Å
Volume 241.8 Å³ per formula unit, formation energy -2.047 eV/atom